Polymorphs of YBrO (calculated, from a machine-learned potential, ±0.5 kcal/mol)

A) P4/nmm, 59.9 Å³ per formula unit, relative energy 0.0 kcal/mol; a = 3.820 Å, c = 8.213 Å; origin choice 2
   Y (0.250, 0.250, 0.137): 4 O at 2.22 Å, 5 Br at 3.15–3.87 Å
   Br (0.250, 0.250, 0.666): 5 Y at 3.15–3.87 Å
   O (0.250, 0.750, 0.000): 4 Y at 2.22 Å

B) R-3m, 62.0 Å³ per formula unit, relative energy 0.5 kcal/mol; a = 3.807 Å, c = 29.651 Å
   Y (0.000, 0.000, 0.714): 4 O at 2.27 Å, 3 Br at 2.91 Å
   Br (0.000, 0.000, 0.888): 3 Y at 2.91 Å
   O (0.667, 0.333, 0.971): 4 Y at 2.27 Å


Crystal structures (±3 kJ/mol per atom)

Ba3Y2Br12
Space group P2_1/c (No. 14), 68 atoms in the conventional cell
Cell: a = 12.800 Å, b = 12.925 Å, c = 18.354 Å, β = 131.03 °
Ba ×4 at 0.1739 0.2823 0.7017
Ba ×4 at 0.2792 0.9082 0.8187
Ba ×4 at 0.2694 0.5200 0.9629
Y ×4 at 0.8477 0.6526 0.5455
Y ×4 at 0.6722 0.3175 0.3567
Br ×4 at 0.0449 0.7254 0.5354
Br ×4 at 0.4147 0.3889 0.9054
Br ×4 at 0.0515 0.0530 0.6415
Br ×4 at 0.3780 0.0931 0.9802
Br ×4 at 0.6625 0.3277 0.2019
Br ×4 at 0.5624 0.8807 0.1818
Br ×4 at 0.7562 0.5295 0.3861
Br ×4 at 0.0153 0.5054 0.6815
Br ×4 at 0.7064 0.8140 0.4173
Br ×4 at 0.6318 0.1097 0.3246
Br ×4 at 0.7665 0.2775 0.5448
Br ×4 at 0.9506 0.7961 0.6885
Volume 572.7 Å³ per formula unit, formation energy -3839 kJ/mol

---

Ba6YBr15
Space group C2/c (No. 15), 176 atoms in the conventional cell
Cell: a = 15.564 Å, b = 15.594 Å, c = 30.824 Å, β = 91.36 °
Ba ×8 at 0.0278 0.9989 0.8670
Ba ×8 at 0.2422 0.7694 0.8668
Ba ×8 at 0.2493 0.9952 0.7527
Ba ×8 at 0.2483 0.2185 0.8690
Ba ×8 at 0.2537 0.9934 0.9819
Ba ×8 at 0.4770 0.9970 0.8689
Y ×8 at 0.2512 0.9966 0.6217
Br ×8 at 0.1182 0.0289 0.5606
Br ×8 at 0.1409 0.1093 0.6705
Br ×8 at 0.1250 0.1228 0.9333
Br ×8 at 0.3468 0.1028 0.5672
Br ×8 at 0.3729 0.8689 0.8055
Br ×8 at 0.8633 0.8813 0.8357
Br ×8 at 0.3626 0.1038 0.6792
Br ×8 at 0.3782 0.8653 0.9310
Br ×8 at 0.3749 0.1213 0.8055
Br ×8 at 0.2939 0.8700 0.5610
Br ×8 at 0.3784 0.3673 0.5683
Br ×8 at 0.8771 0.1229 0.6985
Br ×8 at 0.3632 0.8841 0.6724
Br ×8 at 0.3814 0.1217 0.9336
Br ×8 at 0.3807 0.3703 0.6990
Volume 934.8 Å³ per formula unit, formation energy -5075 kJ/mol

---

Ba3Y2Br12
Space group P2_1/c (No. 14), 68 atoms in the conventional cell
Cell: a = 11.214 Å, b = 13.334 Å, c = 17.610 Å, β = 117.77 °
Ba ×4 at 0.8804 0.1940 0.4917
Ba ×4 at 0.2235 0.0747 0.8938
Ba ×4 at 0.4545 0.3456 0.1045
Y ×4 at 0.1347 0.4308 0.8481
Y ×4 at 0.5759 0.5467 0.3251
Br ×4 at 0.3427 0.5759 0.9677
Br ×4 at 0.7817 0.6793 0.4253
Br ×4 at 0.0193 0.7593 0.6504
Br ×4 at 0.6261 0.9103 0.2437
Br ×4 at 0.0220 0.1005 0.6864
Br ×4 at 0.3440 0.2968 0.8991
Br ×4 at 0.5349 0.1122 0.0696
Br ×4 at 0.7113 0.4740 0.2392
Br ×4 at 0.5865 0.1893 0.2885
Br ×4 at 0.7312 0.4100 0.4537
Br ×4 at 0.0183 0.8880 0.8266
Br ×4 at 0.1446 0.4370 0.0160
Volume 582.5 Å³ per formula unit, formation energy -3831 kJ/mol

---

BaYBr5
Space group C2/c (No. 15), 28 atoms in the conventional cell
Cell: a = 5.803 Å, b = 19.979 Å, c = 7.092 Å, β = 93.03 °
Ba ×4 at 0.5000 0.8285 0.7500
Y ×4 at 0.5000 0.5775 0.7500
Br ×8 at 0.2464 0.9685 0.5969
Br ×8 at 0.0065 0.8108 0.9959
Br ×4 at 0.0000 0.6302 0.7500
Volume 205.3 Å³ per formula unit, formation energy -1571 kJ/mol


Polymorphs of Ba6YBr15 (±3 kcal/mol)

a) P-1, 794.2 Å³ per formula unit, energy above the lowest 0.0 kcal/mol
   Ba: 7 to 9 Br at 3.10–4.03 Å
   Y: 6 Br at 2.71–2.83 Å
   Br: 2 to 4 Ba at 3.10–4.03 Å, 0 to 1 Y at 2.71–2.83 Å
b) C2/c, 934.8 Å³ per formula unit, energy above the lowest 24.7 kcal/mol
   Ba: 7 to 8 Br at 3.16–3.72 Å
   Y: 7 Br at 2.81–2.97 Å
   Br: 0 to 1 Y at 2.81–2.97 Å, 2 to 3 Ba at 3.16–3.72 Å


Polymorphs of YCBr (±0.5 kcal/mol)

A) C2/m, 63.5 Å³ per formula unit, energy above the lowest 0.0 kcal/mol; a = 6.934 Å, b = 3.756 Å, c = 9.897 Å, β = 99.7 °
   Y (0.588, 0.000, 0.351): 5 C at 2.32–2.64 Å, 3 Br at 2.86–3.00 Å
   C (0.912, 0.000, 0.461): 1 C at 1.33 Å, 5 Y at 2.32–2.64 Å
   Br (0.702, 0.500, 0.161): 3 Y at 2.86–3.00 Å
B) P4/nmm, 60.2 Å³ per formula unit, energy above the lowest 72.9 kcal/mol; a = 4.755 Å, c = 5.324 Å; origin choice 2
   Y (0.750, 0.750, 0.134): 4 C at 2.48 Å, 4 Br at 3.08 Å
   C (0.750, 0.250, 0.000): 4 Y at 2.48 Å
   Br (0.750, 0.250, 0.500): 4 Y at 3.08 Å


Reaction energies between solids at 0 K

2 YBr3 + Nd2Se3 ⟶ Y2Se3 + 2 NdBr3   -3 ± 9 kcal/mol
4 KI + HfF4 ⟶ 4 KF + HfI4   117 ± 2 kcal/mol
Cs2Se + ZnBr2 ⟶ 2 CsBr + ZnSe   -68 ± 4 kcal/mol
2 Li2Se + HfI4 ⟶ 4 LiI + HfSe2   -47 ± 8 kcal/mol
3 CaTe + 2 NdCl3 ⟶ 3 CaCl2 + Nd2Te3   -15 ± 10 kcal/mol
BaI2 + ZnS ⟶ BaS + ZnI2   29 ± 3 kcal/mol


2 YBr3 + BaBr2 = BaY2Br8
Formation energies (eV): YBr3 -8.644; BaBr2 -7.747; BaY2Br8 -24.745.
ΔE = 1×(-24.745) − 2×(-8.644) − 1×(-7.747) ≈ 0.29 ± 0.08 eV

5 P2O5 + Ce2O3 = 2 CeP5O14
Formation energies (eV): P2O5 -15.77; Ce2O3 -18.76; CeP5O14 -53.35.
ΔE = 2×(-53.35) − 5×(-15.77) − 1×(-18.76) = -9.09 ± 0.7 eV


Lowest-energy products of mixtures of solids, 0 K

YBr3 + Ti: no products of lower energy found

Eu2S3 + 2 Tl → 2 EuS + Tl2S
Formation energies (kcal/mol): Eu2S3 -232.0; Tl 0.0; EuS -114.3; Tl2S -20.1.
ΔE = 2×(-114.3) + 1×(-20.1) − 1×(-232.0) − 2×(0.0) ≈ -17 ± 6 kcal/mol

3 SnS + PtS2 → 2 SnS2 + SnPtS
Formation energies (kcal/mol): SnS -24.48; PtS2 -25.62; SnS2 -35.63; SnPtS -44.33.
ΔE = 2×(-35.63) + 1×(-44.33) − 3×(-24.48) − 1×(-25.62) ≈ -17 ± 5 kcal/mol

TaF5 + Ir: no products of lower energy found

HoCl3 + TlCl: no products of lower energy found

EuI2 + Nd: no products of lower energy found


Polymorphs of YBr3 (±3 kJ/mol)

a) C2/m, 137.0 Å³ per formula unit, energy above the lowest 0.0 kJ/mol; a = 7.068 Å, b = 12.213 Å, c = 6.764 Å, β = 110.2 °
   Y (0.500, 0.666, 0.500): 6 Br at 2.78 Å
   Br (0.243, 0.825, 0.252): 2 Y at 2.78 Å
   Br (0.228, 0.000, 0.753): 2 Y at 2.78 Å
b) P6_3/mmc, 150.2 Å³ per formula unit, energy above the lowest 37.5 kJ/mol; a = 9.652 Å, c = 3.724 Å
   Y (0.333, 0.667, 0.750): 6 Br at 2.80 Å
   Br (0.208, 0.416, 0.250): 2 Y at 2.80 Å